Crystal structures of Si3NCl9 (calculated, machine-learned potential, ±7 meV/atom)

1) P-1, 356.2 Å³ per formula unit, energy above the lowest 426 meV/atom; a = 8.500 Å, b = 9.631 Å, c = 9.701 Å, α = 79.7 °, β = 87.2 °, γ = 65.8 °
   Si: 0 to 1 N at 1.59–1.63 Å, 3 Cl at 2.00–2.40 Å
   N: 2 Si at 1.59–1.63 Å
   Cl: 0 to 2 Si at 2.00–2.40 Å, 0 to 1 Cl at 2.02 Å

2) P1, 332.6 Å³ per formula unit, energy above the lowest 0 meV/atom; a = 6.275 Å, b = 8.390 Å, c = 13.734 Å, α = 94.4 °, β = 97.9 °, γ = 110.4 °
   Si: 1 N at 1.74 Å, 3 Cl at 2.02 Å
   N: 3 Si at 1.74 Å
   Cl: 1 Si at 2.02 Å

* * *

Crystal structures of MgNCl3O6 (±1.7 kcal/mol)

1) P1, 154.8 Å³ per formula unit, relative energy 48.4 kcal/mol; a = 5.530 Å, b = 5.608 Å, c = 10.475 Å, α = 86.8 °, β = 85.4 °, γ = 73.1 °
   Mg: 6 O at 1.98–2.23 Å
   N: 1 to 2 Cl at 1.62–1.71 Å
   Cl: 2 O at 1.47–1.57 Å, 0 to 1 N at 1.62–1.71 Å
   O: 1 Cl at 1.47–1.57 Å, 1 Mg at 1.98–2.23 Å

2) C2/c, 210.4 Å³ per formula unit, relative energy 15.7 kcal/mol; a = 12.171 Å, b = 4.767 Å, c = 14.706 Å, β = 99.5 °
   Mg: 4 O at 1.96–2.52 Å, 2 Cl at 2.38 Å
   N: 2 Cl at 1.67 Å
   Cl: 0 to 2 Mg at 2.38 Å, 0 to 1 O at 1.58 Å, 0 to 1 N at 1.67 Å
   O: 0 to 1 O at 1.20 Å, 0 to 1 Mg at 1.96–2.52 Å, 0 to 1 Cl at 1.58 Å

3) P1, 175.1 Å³ per formula unit, relative energy 70.8 kcal/mol; a = 5.324 Å, b = 5.343 Å, c = 12.626 Å, α = 79.0 °, β = 88.9 °, γ = 83.3 °
   Mg: 4 to 5 O at 1.91–2.21 Å, 0 to 1 Cl at 2.91 Å
   N: 1 to 2 Cl at 1.47–1.90 Å
   Cl: 0 to 1 N at 1.47–1.90 Å, 1 to 2 O at 1.46–1.61 Å, 0 to 1 Mg at 2.91 Å
   O: 0 to 1 Cl at 1.46–1.61 Å, 0 to 1 Mg at 1.91–2.21 Å

4) P1, 192.1 Å³ per formula unit, relative energy 19.9 kcal/mol; a = 5.556 Å, b = 7.126 Å, c = 10.977 Å, α = 73.5 °, β = 79.0 °, γ = 67.8 °
   Mg: 4 to 5 O at 1.95–2.20 Å
   N: 1 to 2 Cl at 1.43–1.70 Å
   Cl: 1 to 3 O at 1.44–1.60 Å, 0 to 1 N at 1.43–1.70 Å
   O: 0 to 1 Cl at 1.44–1.60 Å, 0 to 1 Mg at 1.95–2.20 Å, 0 to 1 O at 1.21 Å

5) P1, 212.5 Å³ per formula unit, relative energy 0.0 kcal/mol; a = 3.802 Å, b = 9.062 Å, c = 13.218 Å, α = 72.1 °, β = 88.3 °, γ = 78.9 °
   Mg: 2 O at 1.93 Å, 2 Cl at 2.35–2.37 Å
   N: 2 Cl at 1.67 Å
   Cl: 0 to 2 Mg at 2.35–2.37 Å, 0 to 1 O at 1.58 Å, 0 to 1 N at 1.67 Å
   O: 0 to 1 O at 1.21 Å, 0 to 1 Cl at 1.58 Å, 0 to 1 Mg at 1.93 Å